Relaxed crystal structures (calculated, from a machine-learned potential, ±0.7 kcal/mol per atom)

K2FeZrP3O12
Space group P2_13 (No. 198), 76 atoms in the conventional cell
Cell: a = 10.036 Å
K ×4 at 0.5487 0.5487 0.5487; neighbours 12 O at 2.83–3.42 Å
K ×4 at 0.3141 0.3141 0.3141; neighbours 15 O at 2.92–3.51 Å
Zr ×4 at 0.8347 0.8347 0.8347; neighbours 6 O at 2.05 Å
Fe ×4 at 0.1042 0.1042 0.1042; neighbours 6 O at 2.00 Å
P ×12 at 0.5166 0.7061 0.8699; neighbours 4 O at 1.51–1.54 Å
O ×12 at 0.5119 0.5601 0.8284; neighbours 1 P at 1.52 Å, 1 Fe at 2.01 Å, 2 K at 2.83–3.51 Å
O ×12 at 0.5481 0.2936 0.7347; neighbours 1 P at 1.51 Å, 1 Fe at 2.00 Å, 3 K at 2.92–3.42 Å
O ×12 at 0.6603 0.7502 0.8980; neighbours 1 P at 1.54 Å, 1 Zr at 2.05 Å, 1 K at 2.97 Å
O ×12 at 0.7708 0.9997 0.9388; neighbours 1 P at 1.54 Å, 1 Zr at 2.06 Å, 3 K at 3.18–3.25 Å
Volume 252.7 Å³ per formula unit, formation energy -1197 kcal/mol
Same arrangement of atoms: K2CrTiP3O12, K2FeSnP3O12, K2AlTiP3O12, K2AlSnP3O12

---

KPrFe4O12
Space group P4/mmm (No. 123), 18 atoms in the conventional cell
Cell: a = 5.269 Å, c = 7.449 Å
K ×1 at 0.5000 0.5000 0.0000; neighbours 12 O at 2.63–2.76 Å
Pr ×1 at 0.0000 0.0000 0.5000; neighbours 12 O at 2.50–2.63 Å
Fe ×4 at 0.0000 0.5000 0.7556; neighbours 6 O at 1.82–1.90 Å
O ×8 at 0.2405 0.7595 0.7349; neighbours 2 Fe at 1.87 Å, 1 Pr at 2.50 Å, 1 K at 2.76 Å
O ×2 at 0.0000 0.5000 0.0000; neighbours 2 Fe at 1.82 Å, 2 K at 2.63 Å
O ×2 at 0.0000 0.5000 0.5000; neighbours 2 Fe at 1.90 Å, 2 Pr at 2.63 Å
Volume 206.8 Å³ per formula unit, formation energy -549 kcal/mol
Same arrangement of atoms: SrNi4SmO12, BaSmMn4O12, BaNi4SmO12, Co4NdSmO12

---

KPrYFeO6
Space group F-43m (No. 216), 40 atoms in the conventional cell
Cell: a = 7.963 Å
K ×4 at 0.7500 0.2500 0.7500; neighbours 12 O at 2.82 Å
Pr ×4 at 0.7500 0.2500 0.2500; neighbours 12 O at 2.82 Å
Y ×4 at 0.5000 0.5000 0.0000; neighbours 6 O at 2.15 Å
Fe ×4 at 0.0000 0.0000 0.5000; neighbours 6 O at 1.83 Å
O ×24 at 0.7299 0.0000 0.0000; neighbours 1 Fe at 1.83 Å, 1 Y at 2.15 Å, 2 Pr at 2.82 Å, 2 K at 2.82 Å
Volume 126.2 Å³ per formula unit, formation energy -573 kcal/mol
Same arrangement of atoms: BaCaLaBiO6, BaSrTbBiO6, KNdTiSnO6, SrTbEuFeO6

---

Rb4K2Fe2O5
Space group C2/m (No. 12), 26 atoms in the conventional cell
Cell: a = 6.855 Å, b = 11.718 Å, c = 6.813 Å, β = 90.37 °
K ×4 at 0.5000 0.7206 0.5000; neighbours 4 O at 2.61–2.68 Å
Rb ×4 at 0.5000 0.7421 0.0000; neighbours 5 O at 2.80–3.06 Å
Rb ×4 at 0.6667 0.0000 0.3172; neighbours 5 O at 3.02–3.15 Å
Fe ×4 at 0.1981 0.0000 0.1953; neighbours 3 O at 1.85–1.90 Å
O ×2 at 0.0000 0.0000 0.0000; neighbours 2 Fe at 1.90 Å, 4 Rb at 2.84–3.15 Å
O ×8 at 0.2955 0.1372 0.2871; neighbours 1 Fe at 1.85 Å, 2 K at 2.61–2.68 Å, 4 Rb at 2.80–3.15 Å
Volume 273.6 Å³ per formula unit, formation energy -440 kcal/mol